# Relaxed crystal structure (computed, machine-learned potential, ±0.03 eV/atom)

### MgMn6O6F6
Space group P1 (No. 1), 19 atoms in the conventional cell
Cell: a = 2.935 Å, b = 5.218 Å, c = 14.190 Å, α = 91.96 °, β = 90.16 °, γ = 90.49 °
Mg ×1 at 0.4827 0.5029 0.3266; neighbours 2 F at 1.90–1.99 Å, 4 O at 2.00–2.23 Å
Mn ×1 at 0.9767 0.0940 0.9887; neighbours 4 O at 1.90–1.94 Å, 2 F at 2.14–2.52 Å
Mn ×1 at 0.9916 0.8959 0.6793; neighbours 3 O at 1.87–2.08 Å, 3 F at 1.99–2.33 Å
Mn ×1 at 0.9858 0.9944 0.3425; neighbours 2 O at 2.07–2.13 Å, 4 F at 2.08–2.12 Å
Mn ×1 at 0.4794 0.4837 0.8316; neighbours 2 O at 1.83–1.95 Å, 4 F at 1.91–2.13 Å
Mn ×1 at 0.4893 0.4455 0.5185; neighbours 4 O at 1.87–2.03 Å, 2 F at 2.35–2.39 Å
Mn ×1 at 0.4841 0.6604 0.1394; neighbours 3 O at 1.98–2.20 Å, 2 F at 2.06 Å
O ×1 at 0.4843 0.7673 0.7460; neighbours 3 Mn at 1.87–1.95 Å
O ×1 at 0.4752 0.9512 0.0534; neighbours 3 Mn at 1.90–1.98 Å
O ×1 at 0.9840 0.6675 0.2550; neighbours 2 Mg at 2.00 Å, 3 Mn at 2.07–2.20 Å
O ×1 at 0.9917 0.5809 0.5849; neighbours 3 Mn at 1.87–2.08 Å
O ×1 at 0.9868 0.3419 0.4261; neighbours 3 Mn at 2.03–2.13 Å, 2 Mg at 2.21–2.23 Å
O ×1 at 0.4789 0.2217 0.9146; neighbours 3 Mn at 1.83–1.94 Å
F ×1 at 0.4864 0.7979 0.4197; neighbours 1 Mg at 1.99 Å, 3 Mn at 2.11–2.35 Å
F ×1 at 0.9503 0.6694 0.8984; neighbours 3 Mn at 1.91–2.52 Å
F ×1 at 0.0162 0.2964 0.7570; neighbours 3 Mn at 1.96–2.33 Å
F ×1 at 0.9803 0.4312 0.0792; neighbours 3 Mn at 2.06–2.14 Å
F ×1 at 0.4985 0.0656 0.6080; neighbours 3 Mn at 1.99–2.39 Å
F ×1 at 0.4861 0.1738 0.2646; neighbours 1 Mg at 1.90 Å, 2 Mn at 2.08 Å
Volume 217.2 Å³ per formula unit, formation energy -2.436 eV/atom